# Crystal structures (computed, from a machine-learned potential, ±3 kJ/mol per atom)

### Mn6O7F5
Space group P1 (No. 1), 36 atoms in the conventional cell
Cell: a = 4.451 Å, b = 5.530 Å, c = 14.985 Å, α = 89.62 °, β = 88.74 °, γ = 89.92 °
Mn ×1 at 0.0222 0.1561 0.4090
Mn ×1 at 0.0026 0.8415 0.2426
Mn ×1 at 0.0147 0.1524 0.0763
Mn ×1 at 0.0185 0.1697 0.7444
Mn ×1 at 0.0032 0.8496 0.5752
Mn ×1 at 0.0620 0.8555 0.9105
Mn ×1 at 0.4945 0.3490 0.5863
Mn ×1 at 0.4968 0.3643 0.9259
Mn ×1 at 0.5097 0.3492 0.2581
Mn ×1 at 0.5128 0.6455 0.0873
Mn ×1 at 0.4949 0.6316 0.4280
Mn ×1 at 0.4951 0.6356 0.7538
O ×1 at 0.2174 0.1100 0.3001
O ×1 at 0.2109 0.1090 0.6336
O ×1 at 0.2551 0.1222 0.9688
O ×1 at 0.2198 0.8840 0.1333
O ×1 at 0.2331 0.8865 0.4684
O ×1 at 0.2392 0.8977 0.8009
O ×1 at 0.2707 0.4017 0.4815
O ×1 at 0.2854 0.4073 0.8209
O ×1 at 0.2939 0.6033 0.9811
O ×1 at 0.7344 0.3782 0.0294
O ×1 at 0.7196 0.6146 0.1981
O ×1 at 0.7216 0.3824 0.3641
O ×1 at 0.7173 0.6206 0.5281
O ×1 at 0.7145 0.3759 0.6949
F ×1 at 0.2510 0.3826 0.1558
F ×1 at 0.2495 0.6154 0.3230
F ×1 at 0.2243 0.6063 0.6475
F ×1 at 0.7643 0.6208 0.8686
F ×1 at 0.7465 0.1120 0.1795
F ×1 at 0.7621 0.1204 0.5134
F ×1 at 0.7443 0.8639 0.3552
F ×1 at 0.7869 0.8782 0.0116
F ×1 at 0.7686 0.1396 0.8580
F ×1 at 0.7426 0.8677 0.6868
Volume 184.4 Å³ per formula unit, formation energy -3845 kJ/mol

---

### MgSn2O4
Space group Cc (No. 9), 28 atoms in the conventional cell
Cell: a = 3.137 Å, b = 12.972 Å, c = 10.920 Å, β = 94.42 °
Mg ×4 at 0.5710 0.0317 0.8126
Sn ×4 at 0.0091 0.0797 0.0663
Sn ×4 at 0.4500 0.2711 0.9267
O ×4 at 0.4269 0.3388 0.3852
O ×4 at 0.0026 0.3134 0.5926
O ×4 at 0.0500 0.0150 0.2277
O ×4 at 0.4919 0.0003 0.9888
Volume 110.7 Å³ per formula unit, formation energy -1321 kJ/mol

---

### FeO2
Space group Cm (No. 8), 72 atoms in the conventional cell
Cell: a = 9.976 Å, b = 5.635 Å, c = 13.826 Å, β = 91.02 °
Fe ×4 at 0.0866 0.7607 0.8300
Fe ×4 at 0.2547 0.7497 0.5013
Fe ×2 at 0.1722 0.5000 0.6670
Fe ×2 at 0.3430 0.5000 0.8328
Fe ×2 at 0.3343 0.0000 0.3362
Fe ×2 at 0.0046 0.5000 0.5013
Fe ×4 at 0.4055 0.7490 0.1697
Fe ×2 at 0.1530 0.0000 0.1675
Fe ×2 at 0.1497 0.5000 0.0444
O ×4 at 0.4338 0.7368 0.8931
O ×2 at 0.1634 0.0000 0.8964
O ×2 at 0.0206 0.0000 0.7528
O ×4 at 0.0996 0.7238 0.5776
O ×4 at 0.2446 0.7190 0.7518
O ×2 at 0.1634 0.5000 0.9077
O ×2 at 0.0288 0.5000 0.7474
O ×2 at 0.3188 0.5000 0.5796
O ×2 at 0.1689 0.5000 0.4321
O ×4 at 0.2632 0.2258 0.2540
O ×4 at 0.4099 0.2227 0.4248
O ×2 at 0.3402 0.0000 0.5705
O ×2 at 0.1899 0.0000 0.4233
O ×2 at 0.3277 0.0000 0.0994
O ×2 at 0.4747 0.0000 0.2490
O ×4 at 0.0614 0.2485 0.0963
O ×2 at 0.3234 0.5000 0.0997
O ×2 at 0.4842 0.5000 0.2393
Volume 32.4 Å³ per formula unit, formation energy -334 kJ/mol